Reactions of solids, 0 K (calculated)

2 GaCl3 + Sc2Se3 → Ga2Se3 + 2 ScCl3   -266 ± 40 kJ/mol
3 BeSe + Mg3N2 → Be3N2 + 3 MgSe   -435 ± 40 kJ/mol
Li2S + 2 AgF → 2 LiF + Ag2S   -414 ± 15 kJ/mol
2 Ga2Se3 + 3 HfTe2 → 2 Ga2Te3 + 3 HfSe2   -152 ± 60 kJ/mol
2 NdBr3 + Lu2Te3 → Nd2Te3 + 2 LuBr3   77 ± 40 kJ/mol
2 CdF2 + ZrSe2 → 2 CdSe + ZrF4   -358 ± 30 kJ/mol

---

2 BeTe + HfBr4 ⟶ 2 BeBr2 + HfTe2   -71 ± 30 kJ/mol
2 Na3N + 3 Ag2Se ⟶ 3 Na2Se + 2 Ag3N   -498 ± 60 kJ/mol
3 K2Se + Sc2O3 ⟶ 3 K2O + Sc2Se3   1034 ± 40 kJ/mol
AlCl3 + NdI3 ⟶ AlI3 + NdCl3   -36 ± 6 kJ/mol
Na3N + ScF3 ⟶ 3 NaF + ScN   -567 ± 30 kJ/mol
Rb2Te + BeCl2 ⟶ 2 RbCl + BeTe   -140 ± 17 kJ/mol
AlBr3 + NdF3 ⟶ AlF3 + NdBr3   -160 ± 6 kJ/mol
4 CsF + HfCl4 ⟶ 4 CsCl + HfF4   -492 ± 9 kJ/mol

---

3 CaSe + 2 LuCl3 ⟶ 3 CaCl2 + Lu2Se3   -1.85 ± 0.4 eV
3 Li2S + 2 LaCl3 ⟶ 6 LiCl + La2S3   -1.75 ± 0.4 eV
K2S + CdI2 ⟶ 2 KI + CdS   -2.52 ± 0.14 eV
GaBr3 + ScN ⟶ GaN + ScBr3   -0.60 ± 0.2 eV
K2O + BeI2 ⟶ 2 KI + BeO   -7.34 ± 0.1 eV
3 CaO + 2 NdI3 ⟶ 3 CaI2 + Nd2O3   -3.37 ± 0.2 eV